# Crystal structures (calculated, ±0.05 eV/atom)

### KBa4Bi3O
Space group I4/mcm (No. 140), 36 atoms in the conventional cell
Cell: a = 8.935 Å, c = 16.564 Å
K ×4 at 0.5000 0.5000 0.5000
Ba ×16 at 0.6562 0.1562 0.3455
Bi ×8 at 0.6232 0.8768 0.5000
Bi ×4 at 0.0000 0.0000 0.2500
O ×4 at 0.5000 0.0000 0.2500
Volume 330.6 Å³ per formula unit, formation energy −1.471 eV/atom

### NdZn2Ga2
Space group I4/mmm (No. 139), 10 atoms in the conventional cell
Cell: a = 4.185 Å, c = 10.596 Å
Nd ×2 at 0.5000 0.5000 0.5000
Zn ×4 at 0.5000 0.5000 0.1130
Ga ×4 at 0.0000 0.5000 0.2500
Volume 92.8 Å³ per formula unit, formation energy −0.527 eV/atom

### MnB
Space group Pnma (No. 62), 8 atoms in the conventional cell
Cell: a = 5.508 Å, b = 2.965 Å, c = 4.125 Å
Mn ×4 at 0.1752 0.7500 0.3787
B ×4 at 0.0337 0.7500 0.8864
Volume 16.8 Å³ per formula unit, formation energy −0.441 eV/atom

### Li9Co5Mn2O16
Space group P-1 (No. 2), 32 atoms in the conventional cell
Cell: a = 5.618 Å, b = 6.336 Å, c = 7.477 Å, α = 88.74 °, β = 79.12 °, γ = 77.21 °
Li ×2 at 0.1181 0.8840 0.6290
Li ×2 at 0.6172 0.3702 0.1153
Li ×2 at 0.3771 0.1167 0.3597
Li ×2 at 0.8571 0.6359 0.8827
Li ×1 at 0.5000 0.0000 0.0000
Mn ×1 at 0.0000 0.0000 0.0000
Mn ×1 at 0.5000 0.5000 0.5000
Co ×2 at 0.2508 0.2494 0.7517
Co ×1 at 0.0000 0.5000 0.5000
Co ×2 at 0.7481 0.2498 0.7524
O ×2 at 0.8195 0.9541 0.8191
O ×2 at 0.3065 0.4519 0.3272
O ×2 at 0.0538 0.2079 0.5756
O ×2 at 0.5585 0.6886 0.0817
O ×2 at 0.2934 0.9533 0.8183
O ×2 at 0.8034 0.4538 0.3280
O ×2 at 0.5548 0.2068 0.5752
O ×2 at 0.0546 0.7049 0.0744
Volume 254.8 Å³ per formula unit, formation energy −1.905 eV/atom

### Na2Sc4Al4SiS11O48
Space group P1 (No. 1), 210 atoms in the conventional cell
Cell: a = 8.285 Å, b = 14.308 Å, c = 22.177 Å, α = 90.26 °, β = 90.10 °, γ = 90.13 °
Na: neighbours 6 to 8 O at 2.24–3.01 Å
Sc: neighbours 6 O at 1.86–2.22 Å
Al: neighbours 6 O at 1.71–2.00 Å
Si: neighbours 4 O at 1.59–1.63 Å
S: neighbours 4 O at 1.44–1.49 Å
O: neighbours 0 to 1 S at 1.44–1.49 Å, 0 to 1 Al at 1.71–2.00 Å, 0 to 1 Sc at 1.86–2.22 Å, 0 to 1 Na at 2.24–3.01 Å, 0 to 1 Si at 1.59–1.63 Å
Volume 876.3 Å³ per formula unit, formation energy −2.326 eV/atom

### Ba8Sc3Pt4O18
Space group P4/mmm (No. 123), 33 atoms in the conventional cell
Cell: a = 8.145 Å, c = 8.158 Å
Ba ×8 at 0.7635 0.7635 0.7572
Sc ×1 at 0.0000 0.0000 0.5000
Sc ×2 at 0.0000 0.5000 0.0000
Pt ×1 at 0.5000 0.5000 0.0000
Pt ×2 at 0.5000 0.0000 0.5000
Pt ×1 at 0.0000 0.0000 0.0000
O ×4 at 0.0000 0.5000 0.7476
O ×4 at 0.5000 0.7406 0.0000
O ×4 at 0.0000 0.7470 0.5000
O ×2 at 0.0000 0.0000 0.7553
O ×4 at 0.0000 0.7544 0.0000
Volume 541.2 Å³ per formula unit, formation energy −2.604 eV/atom

### Pb2Sb2O7
Space group Fd-3m (No. 227), 88 atoms in the conventional cell, origin choice 2
Cell: a = 10.619 Å
Sb ×16 at 0.7500 0.0000 0.7500
Pb ×16 at 0.7500 0.0000 0.2500
O ×48 at 0.6250 0.9345 0.6250
O ×8 at 0.6250 0.6250 0.6250
Volume 149.7 Å³ per formula unit, formation energy −1.421 eV/atom

### LiSr2La2RuO8
Space group P1 (No. 1), 56 atoms in the conventional cell
Cell: a = 5.433 Å, b = 5.457 Å, c = 25.363 Å, α = 90.02 °, β = 90.02 °, γ = 90.00 °
Sr ×1 at 0.4979 0.4995 0.5710
Sr ×1 at 0.4976 0.9936 0.6795
Sr ×1 at 0.9993 0.5044 0.1795
Sr ×1 at 0.0006 0.4999 0.8216
Sr ×1 at 0.4991 0.4957 0.0718
Sr ×1 at 0.9998 0.0002 0.9297
Sr ×1 at 0.5016 1.0000 0.3215
Sr ×1 at 0.5001 0.5005 0.4309
Li ×1 at 0.4960 0.5032 0.7439
Li ×1 at 0.4981 0.0016 0.0004
Li ×1 at 0.9985 0.9985 0.2507
Li ×1 at 0.0008 0.5013 0.4999
La ×1 at 0.4960 0.0177 0.8199
La ×1 at 0.9862 0.0037 0.0700
La ×1 at 0.4964 0.5153 0.9316
La ×1 at 0.9971 0.4850 0.3197
La ×1 at 0.9990 0.9844 0.4300
La ×1 at 0.0010 0.0253 0.5704
La ×1 at 0.9752 0.5022 0.6814
La ×1 at 0.4859 0.9966 0.1814
Ru ×1 at 0.9978 0.0005 0.7508
Ru ×1 at 0.9980 0.5014 0.0008
Ru ×1 at 0.4986 0.4989 0.2507
Ru ×1 at 0.4996 0.9992 0.5008
O ×1 at 0.2443 0.7548 0.7517
O ×1 at 0.2410 0.2500 0.7467
O ×1 at 0.4953 0.0157 0.5797
O ×1 at 0.5432 0.5246 0.6638
O ×1 at 0.7439 0.2499 0.2470
O ×1 at 0.7464 0.7460 0.2514
O ×1 at 0.4951 0.4504 0.8435
O ×1 at 0.4973 0.9537 0.9090
O ×1 at 0.7531 0.7586 0.5044
O ×1 at 0.7527 0.2425 0.4985
O ×1 at 0.9918 0.4873 0.0802
O ×1 at 0.0397 0.9844 0.1590
O ×1 at 0.7490 0.7575 0.7553
O ×1 at 0.7503 0.2469 0.7497
O ×1 at 0.9945 0.0444 0.3416
O ×1 at 0.0020 0.5449 0.4089
O ×1 at 0.2456 0.2539 0.0001
O ×1 at 0.2432 0.7506 0.0044
O ×1 at 0.0155 0.4441 0.5918
O ×1 at 0.9911 0.9834 0.6687
O ×1 at 0.2513 0.2519 0.2499
O ×1 at 0.2494 0.7437 0.2545
O ×1 at 0.0059 0.0144 0.8297
O ×1 at 0.0045 0.5129 0.9216
O ×1 at 0.2470 0.7585 0.5036
O ×1 at 0.2466 0.2411 0.4971
O ×1 at 0.5392 0.0159 0.0927
O ×1 at 0.4911 0.5128 0.1715
O ×1 at 0.5071 0.4873 0.3302
O ×1 at 0.5023 0.9843 0.4214
O ×1 at 0.7491 0.2562 0.9973
O ×1 at 0.7512 0.7486 0.0020
Volume 188.0 Å³ per formula unit, formation energy −2.799 eV/atom


# Crystal structures (±0.05 eV per atom)

Ru2GaSi
Space group Fm-3m (No. 225), 16 atoms in the conventional cell
Cell: a = 5.895 Å
Ga ×4 at 0.0000 0.0000 0.0000; neighbours 8 Ru at 2.55 Å
Si ×4 at 0.5000 0.5000 0.5000; neighbours 8 Ru at 2.55 Å
Ru ×8 at 0.7500 0.7500 0.2500; neighbours 4 Ga at 2.55 Å, 4 Si at 2.55 Å, 6 Ru at 2.95 Å
Volume 51.2 Å³ per formula unit, formation energy -1.97 eV per formula unit
Same arrangement of atoms: Sr2AgBi, Lu2TcZn, Ba2AuZn, Yb2CdGa

SrH3PO4
Space group P2_1/c (No. 14), 36 atoms in the conventional cell
Cell: a = 7.524 Å, b = 7.007 Å, c = 8.179 Å, β = 108.30 °
Sr ×4 at 0.1235 0.3568 0.3435; neighbours 8 O at 2.48–3.18 Å
P ×4 at 0.7728 0.3446 0.9935; neighbours 1 H at 1.40 Å, 3 O at 1.51–1.53 Å
H ×4 at 0.6082 0.2573 0.9997; neighbours 1 P at 1.40 Å
H ×4 at 0.4945 0.3856 0.6990; neighbours 1 O at 0.98 Å
H ×4 at 0.6908 0.5461 0.2750; neighbours 1 O at 0.98 Å
O ×4 at 0.9289 0.1945 0.0445; neighbours 1 P at 1.53 Å, 3 Sr at 2.55–2.68 Å
O ×4 at 0.3581 0.1222 0.1487; neighbours 2 H at 0.98 Å, 2 Sr at 2.57–3.18 Å
O ×4 at 0.8190 0.9981 0.6298; neighbours 1 P at 1.53 Å, 2 Sr at 2.52–2.61 Å
O ×4 at 0.7342 0.0850 0.3108; neighbours 1 P at 1.51 Å, 1 Sr at 2.48 Å
Volume 102.4 Å³ per formula unit, formation energy -18.86 eV per formula unit

Li6V3P8O29
Space group P1 (No. 1), 92 atoms in the conventional cell
Cell: a = 9.536 Å, b = 9.638 Å, c = 13.764 Å, α = 85.90 °, β = 85.87 °, γ = 61.03 °
Li: neighbours 3 to 5 O at 1.79–2.44 Å
V: neighbours 6 O at 1.76–2.04 Å
P: neighbours 4 O at 1.47–1.61 Å
O: neighbours 1 to 2 P at 1.47–1.61 Å, 0 to 3 Li at 1.79–2.44 Å, 0 to 1 V at 1.76–2.04 Å
Volume 551.5 Å³ per formula unit, formation energy -116.39 eV per formula unit

MgMn12O14F10
Space group P1 (No. 1), 37 atoms in the conventional cell
Cell: a = 4.699 Å, b = 5.657 Å, c = 14.825 Å, α = 88.03 °, β = 88.89 °, γ = 88.34 °
Mg ×1 at 0.9828 0.4232 0.5737; neighbours 3 F at 1.90–2.06 Å, 3 O at 1.94–2.01 Å
Mn ×1 at 0.0238 0.8783 0.5986; neighbours 3 O at 1.79–1.91 Å, 3 F at 2.09–2.16 Å
Mn ×1 at 0.0756 0.1796 0.7681; neighbours 3 O at 1.78–2.11 Å, 3 F at 1.99–2.14 Å
Mn ×1 at 0.0361 0.8241 0.9233; neighbours 4 O at 1.80–2.23 Å, 2 F at 1.93–2.24 Å
Mn ×1 at 0.0022 0.8337 0.2551; neighbours 4 O at 1.84–2.09 Å, 2 F at 1.97–2.28 Å
Mn ×1 at 0.9652 0.1559 0.4069; neighbours 4 O at 1.90–1.99 Å, 2 F at 1.95–2.34 Å
Mn ×1 at 0.0206 0.1531 0.0862; neighbours 2 O at 2.03–2.11 Å, 4 F at 2.05–2.17 Å
Mn ×1 at 0.4793 0.6310 0.4063; neighbours 4 O at 1.81–2.09 Å, 2 F at 1.97–2.33 Å
Mn ×1 at 0.4916 0.6510 0.0798; neighbours 3 O at 1.86–1.93 Å, 3 F at 2.01–2.15 Å
Mn ×1 at 0.5423 0.6645 0.7477; neighbours 4 O at 1.87–2.02 Å, 2 F at 2.15–2.30 Å
Mn ×1 at 0.5307 0.3765 0.9080; neighbours 4 O at 1.81–1.98 Å, 2 F at 1.92–1.95 Å
Mn ×1 at 0.5111 0.1600 0.5699; neighbours 3 O at 1.91–2.41 Å, 3 F at 2.02–2.23 Å
Mn ×1 at 0.4294 0.3562 0.2493; neighbours 4 O at 1.76–2.06 Å, 2 F at 2.01 Å
O ×1 at 0.2952 0.9249 0.6903; neighbours 4 Mn at 1.91–2.41 Å
O ×1 at 0.1608 0.8757 0.3658; neighbours 3 Mn at 1.84–2.09 Å
O ×1 at 0.2233 0.8584 0.0267; neighbours 3 Mn at 1.80–2.11 Å
O ×1 at 0.2817 0.1269 0.8663; neighbours 3 Mn at 1.78–2.23 Å
O ×1 at 0.1419 0.1287 0.5211; neighbours 3 Mn at 1.88–1.91 Å, 1 Mg at 1.98 Å
O ×1 at 0.2171 0.1095 0.2069; neighbours 3 Mn at 1.87–2.03 Å
O ×1 at 0.3076 0.6057 0.8507; neighbours 3 Mn at 1.84–2.06 Å
O ×1 at 0.2308 0.3884 0.3502; neighbours 3 Mn at 1.76–2.04 Å
O ×1 at 0.2478 0.5892 0.1834; neighbours 3 Mn at 1.82–2.08 Å
O ×1 at 0.7274 0.6086 0.9734; neighbours 3 Mn at 1.93–2.03 Å
O ×1 at 0.7584 0.4006 0.8087; neighbours 3 Mn at 1.81–2.01 Å
O ×1 at 0.8020 0.6575 0.6507; neighbours 2 Mn at 1.79–1.87 Å, 1 Mg at 1.94 Å
O ×1 at 0.7179 0.3798 0.4708; neighbours 3 Mn at 1.95–2.13 Å, 1 Mg at 2.01 Å
O ×1 at 0.6791 0.6110 0.3013; neighbours 3 Mn at 1.81–2.09 Å
F ×1 at 0.2953 0.3957 0.6693; neighbours 1 Mg at 2.06 Å, 3 Mn at 2.14–2.30 Å
F ×1 at 0.2471 0.6339 0.5186; neighbours 1 Mg at 1.90 Å, 2 Mn at 1.97–2.10 Å
F ×1 at 0.2847 0.3729 0.0131; neighbours 3 Mn at 1.92–2.15 Å
F ×1 at 0.6932 0.3723 0.1409; neighbours 3 Mn at 2.01–2.11 Å
F ×1 at 0.8261 0.8907 0.8143; neighbours 3 Mn at 1.93–2.15 Å
F ×1 at 0.7155 0.8839 0.4985; neighbours 4 Mn at 2.09–2.34 Å
F ×1 at 0.8214 0.1799 0.6619; neighbours 3 Mn at 1.99–2.16 Å, 1 Mg at 2.02 Å
F ×1 at 0.7649 0.1307 0.9684; neighbours 3 Mn at 1.95–2.24 Å
F ×1 at 0.7696 0.8709 0.1461; neighbours 3 Mn at 1.97–2.17 Å
F ×1 at 0.7006 0.1219 0.3090; neighbours 3 Mn at 1.95–2.28 Å
Volume 393.6 Å³ per formula unit, formation energy -83.17 eV per formula unit